## Crystal structures (calculated, from a machine-learned potential, ±0.7 kcal/mol per atom)

### CoNiAs2S2
Space group P2_1 (No. 4), 12 atoms in the conventional cell
Cell: a = 5.601 Å, b = 5.612 Å, c = 5.610 Å, β = 90.29 °
Co ×2 at 0.5046 0.4941 0.2564; neighbours 3 S at 2.28 Å, 3 As at 2.34–2.35 Å
Ni ×2 at 0.9932 0.5062 0.7560; neighbours 3 S at 2.33 Å, 3 As at 2.38–2.39 Å
As ×2 at 0.8775 0.1174 0.6330; neighbours 1 S at 2.29 Å, 1 Co at 2.34 Å, 2 Ni at 2.38 Å
As ×2 at 0.6152 0.8782 0.1288; neighbours 1 S at 2.30 Å, 2 Co at 2.35 Å, 1 Ni at 2.39 Å
S ×2 at 0.1219 0.8854 0.8642; neighbours 1 Co at 2.28 Å, 1 As at 2.29 Å, 2 Ni at 2.33 Å
S ×2 at 0.3882 0.1187 0.3692; neighbours 2 Co at 2.29 Å, 1 As at 2.30 Å, 1 Ni at 2.33 Å
Volume 88.2 Å³ per formula unit, formation energy −67 kcal/mol

---

### Co2As2O7
Space group Cm (No. 8), 22 atoms in the conventional cell
Cell: a = 6.511 Å, b = 8.509 Å, c = 4.747 Å, β = 102.10 °
Co ×4 at 0.4992 0.8087 0.4936; neighbours 6 O at 2.05–2.22 Å
As ×2 at 0.7577 0.0000 0.0963; neighbours 4 O at 1.67–1.72 Å
As ×2 at 0.2274 0.0000 0.9052; neighbours 4 O at 1.67–1.69 Å
O ×2 at 0.0146 0.0000 0.0572; neighbours 2 As at 1.69–1.72 Å
O ×2 at 0.6148 0.0000 0.7595; neighbours 1 As at 1.67 Å, 2 Co at 2.10 Å
O ×2 at 0.4130 0.0000 0.2101; neighbours 1 As at 1.68 Å, 2 Co at 2.11 Å
O ×4 at 0.7569 0.8327 0.2824; neighbours 1 As at 1.68 Å, 2 Co at 2.07–2.14 Å
O ×4 at 0.2303 0.8377 0.7098; neighbours 1 As at 1.67 Å, 2 Co at 2.05–2.22 Å
Volume 128.6 Å³ per formula unit, formation energy −370 kcal/mol

---

### Co2As2O9
Space group P2_1/c (No. 14), 52 atoms in the conventional cell
Cell: a = 6.388 Å, b = 13.894 Å, c = 9.249 Å, β = 128.52 °
Co ×4 at 0.8190 0.7536 0.3789; neighbours 6 O at 1.61–2.07 Å
Co ×4 at 0.3176 0.8873 0.0953; neighbours 6 O at 1.61–2.11 Å
As ×4 at 0.3889 0.8122 0.4614; neighbours 4 O at 1.64–1.74 Å
As ×4 at 0.8899 0.9250 0.1652; neighbours 4 O at 1.64–1.74 Å
O ×4 at 0.4580 0.7908 0.3147; neighbours 1 As at 1.69 Å, 2 Co at 2.06–2.11 Å
O ×4 at 0.6434 0.8367 0.6770; neighbours 1 As at 1.64 Å, 1 Co at 1.93 Å
O ×4 at 0.1776 0.7251 0.4302; neighbours 1 As at 1.70 Å, 2 Co at 1.97–2.07 Å
O ×4 at 0.1954 0.9163 0.3865; neighbours 2 As at 1.74 Å
O ×4 at 0.8024 0.0387 0.1276; neighbours 1 As at 1.64 Å, 1 Co at 1.98 Å
O ×4 at 0.9488 0.8718 0.0302; neighbours 1 As at 1.68 Å, 2 Co at 2.05 Å
O ×4 at 0.6824 0.8532 0.1717; neighbours 1 As at 1.69 Å, 2 Co at 2.03–2.07 Å
O ×4 at 0.9693 0.8276 0.5507; neighbours 1 Co at 1.61 Å
O ×4 at 0.4173 0.9806 0.2256; neighbours 1 Co at 1.61 Å
Volume 160.6 Å³ per formula unit, formation energy −321 kcal/mol

---

### CoAs2O6
Space group P-31m (No. 162), 9 atoms in the conventional cell
Cell: a = 4.757 Å, c = 4.471 Å
Co ×1 at 0.0000 0.0000 0.0000; neighbours 6 O at 2.13 Å
As ×2 at 0.3333 0.6667 0.5000; neighbours 6 O at 1.82 Å, 3 As at 2.75 Å
O ×6 at 0.3638 0.3638 0.7237; neighbours 2 As at 1.82 Å, 1 Co at 2.13 Å
Volume 87.6 Å³ per formula unit, formation energy −309 kcal/mol
Same arrangement of atoms: NiAs2O6, MnAs2O6, CdAs2O6, V2UO6

---

### Co2AsO5
Space group Pnnm (No. 58), 32 atoms in the conventional cell
Cell: a = 8.328 Å, b = 8.340 Å, c = 5.800 Å
Co ×4 at 0.0000 0.5000 0.7399; neighbours 6 O at 1.84–2.24 Å
Co ×4 at 0.3755 0.3487 0.0000; neighbours 5 O at 1.93–2.09 Å
As ×4 at 0.2459 0.2410 0.5000; neighbours 4 O at 1.67–1.71 Å
O ×4 at 0.4257 0.1228 0.0000; neighbours 3 Co at 1.84–1.93 Å
O ×4 at 0.4240 0.1381 0.5000; neighbours 1 As at 1.71 Å, 2 Co at 2.00 Å
O ×4 at 0.1049 0.0982 0.5000; neighbours 1 As at 1.67 Å, 2 Co at 1.96–2.09 Å
O ×8 at 0.2288 0.3587 0.7342; neighbours 1 As at 1.68 Å, 2 Co at 1.97–2.24 Å
Volume 100.7 Å³ per formula unit, formation energy −249 kcal/mol

---

### Co2As2O7
Space group P1 (No. 1), 11 atoms in the conventional cell
Cell: a = 4.748 Å, b = 5.355 Å, c = 5.360 Å, α = 105.13 °, β = 97.34 °, γ = 97.35 °
Co ×1 at 0.4939 0.6893 0.3083; neighbours 6 O at 2.05–2.21 Å
Co ×1 at 0.4930 0.3076 0.6922; neighbours 6 O at 2.05–2.24 Å
As ×1 at 0.0962 0.7581 0.7577; neighbours 4 O at 1.67–1.72 Å
As ×1 at 0.9052 0.2271 0.2275; neighbours 4 O at 1.66–1.69 Å
O ×1 at 0.2828 0.9232 0.5887; neighbours 1 As at 1.68 Å, 2 Co at 2.07–2.13 Å
O ×1 at 0.7596 0.6137 0.6156; neighbours 1 As at 1.67 Å, 2 Co at 2.10 Å
O ×1 at 0.2102 0.4119 0.4136; neighbours 1 As at 1.68 Å, 2 Co at 2.11 Å
O ×1 at 0.0569 0.0191 0.0099; neighbours 2 As at 1.69–1.72 Å
O ×1 at 0.2820 0.5910 0.9253; neighbours 1 As at 1.67 Å, 2 Co at 2.07–2.14 Å
O ×1 at 0.7092 0.3932 0.0693; neighbours 1 As at 1.67 Å, 2 Co at 2.05–2.21 Å
O ×1 at 0.7110 0.0657 0.3918; neighbours 1 As at 1.66 Å, 2 Co at 2.05–2.24 Å
Volume 128.6 Å³ per formula unit, formation energy −370 kcal/mol

---

### Co8As3O16
Space group Cm (No. 8), 54 atoms in the conventional cell
Cell: a = 10.392 Å, b = 6.010 Å, c = 9.741 Å, β = 110.81 °
Co ×4 at 0.2490 0.7526 0.0021; neighbours 6 O at 2.07–2.18 Å
Co ×4 at 0.4981 0.2418 0.7392; neighbours 6 O at 2.01–2.12 Å
Co ×2 at 0.7567 0.0000 0.7424; neighbours 6 O at 1.87–2.03 Å
Co ×2 at 0.2497 0.0000 0.2669; neighbours 6 O at 2.02–2.13 Å
Co ×4 at 0.5028 0.2398 0.2573; neighbours 6 O at 2.04–2.15 Å
As ×2 at 0.9987 0.0000 0.9999; neighbours 6 O at 1.79–1.87 Å
As ×2 at 0.8076 0.0000 0.4252; neighbours 4 O at 1.67–1.74 Å
As ×2 at 0.1958 0.0000 0.5810; neighbours 4 O at 1.68–1.71 Å
O ×2 at 0.8699 0.0000 0.6163; neighbours 1 As at 1.74 Å, 3 Co at 1.98–2.12 Å
O ×4 at 0.6066 0.7128 0.1126; neighbours 1 As at 1.79 Å, 3 Co at 2.08–2.13 Å
O ×2 at 0.8900 0.0000 0.1125; neighbours 1 As at 1.83 Å, 4 Co at 2.12–2.15 Å
O ×2 at 0.6444 0.0000 0.8554; neighbours 5 Co at 1.87–2.12 Å
O ×2 at 0.3680 0.0000 0.6292; neighbours 1 As at 1.68 Å, 2 Co at 2.01 Å
O ×4 at 0.6409 0.7375 0.6356; neighbours 1 As at 1.69 Å, 2 Co at 2.03–2.07 Å
O ×4 at 0.3687 0.7309 0.3747; neighbours 1 As at 1.67 Å, 2 Co at 2.08–2.10 Å
O ×2 at 0.6358 0.0000 0.3731; neighbours 1 As at 1.67 Å, 2 Co at 2.04 Å
O ×2 at 0.3646 0.0000 0.1374; neighbours 5 Co at 2.02–2.08 Å
O ×2 at 0.1043 0.0000 0.8826; neighbours 1 As at 1.84 Å, 4 Co at 2.12–2.14 Å
O ×4 at 0.3781 0.7020 0.8711; neighbours 1 As at 1.87 Å, 3 Co at 1.87–2.18 Å
O ×2 at 0.1263 0.0000 0.3931; neighbours 1 As at 1.71 Å, 3 Co at 2.07–2.15 Å
Volume 284.3 Å³ per formula unit, formation energy −866 kcal/mol

---

### CoAsO4
Space group Pnma (No. 62), 24 atoms in the conventional cell
Cell: a = 10.185 Å, b = 5.768 Å, c = 4.798 Å
Co ×4 at 0.7749 0.2500 0.0588; neighbours 6 O at 1.92–2.18 Å
As ×4 at 0.5895 0.2500 0.5938; neighbours 4 O at 1.66–1.72 Å
O ×4 at 0.9306 0.2500 0.8270; neighbours 1 As at 1.66 Å, 1 Co at 1.94 Å
O ×8 at 0.6740 0.0311 0.7562; neighbours 1 As at 1.72 Å, 2 Co at 1.95–2.18 Å
O ×4 at 0.6096 0.2500 0.2501; neighbours 1 As at 1.66 Å, 1 Co at 1.92 Å
Volume 70.5 Å³ per formula unit, formation energy −172 kcal/mol

## Crystal structures (±0.03 eV/atom)

Co2As2O5
Space group P-1 (No. 2), 36 atoms in the conventional cell
Cell: a = 6.227 Å, b = 9.165 Å, c = 9.212 Å, α = 66.56 °, β = 81.95 °, γ = 78.93 °
Co ×2 at 0.3231 0.2651 0.4590; neighbours 5 O at 1.96–2.19 Å
Co ×2 at 0.1423 0.9396 0.6315; neighbours 4 O at 1.98–2.02 Å
Co ×2 at 0.6005 0.4133 0.1560; neighbours 6 O at 1.98–2.20 Å
Co ×2 at 0.9003 0.6091 0.8482; neighbours 6 O at 2.04–2.18 Å
As ×2 at 0.7866 0.3883 0.4913; neighbours 3 O at 1.75–1.85 Å
As ×2 at 0.2607 0.2788 0.8284; neighbours 3 O at 1.77–1.81 Å
As ×2 at 0.3867 0.0334 0.2506; neighbours 3 O at 1.77–1.79 Å
As ×2 at 0.7735 0.2198 0.9874; neighbours 3 O at 1.77–1.80 Å
O ×2 at 0.8224 0.0274 0.5957; neighbours 1 As at 1.77 Å, 2 Co at 1.98–2.02 Å
O ×2 at 0.4091 0.6357 0.6135; neighbours 1 As at 1.75 Å, 2 Co at 1.96–1.98 Å
O ×2 at 0.9774 0.6708 0.6110; neighbours 1 As at 1.75 Å, 2 Co at 1.97–2.04 Å
O ×2 at 0.7771 0.6075 0.3799; neighbours 2 As at 1.81–1.85 Å, 1 Co at 2.19 Å
O ×2 at 0.8265 0.5700 0.0932; neighbours 1 As at 1.77 Å, 3 Co at 2.07–2.14 Å
O ×2 at 0.6257 0.9439 0.3577; neighbours 1 As at 1.78 Å, 2 Co at 1.99 Å
O ×2 at 0.8785 0.2325 0.1540; neighbours 1 As at 1.80 Å, 3 Co at 1.98–2.18 Å
O ×2 at 0.0160 0.1927 0.8701; neighbours 2 As at 1.77 Å
O ×2 at 0.6865 0.4325 0.9093; neighbours 1 As at 1.79 Å, 3 Co at 2.05–2.20 Å
O ×2 at 0.3825 0.2335 0.2390; neighbours 1 As at 1.79 Å, 3 Co at 2.08–2.17 Å
Volume 118.1 Å³ per formula unit, formation energy -1.364 eV/atom

---

Co2As2O7
Space group P-1 (No. 2), 22 atoms in the conventional cell
Cell: a = 6.493 Å, b = 6.690 Å, c = 6.693 Å, α = 79.11 °, β = 70.26 °, γ = 70.31 °
Co ×2 at 0.9991 0.8091 0.1910; neighbours 6 O at 2.06–2.13 Å
Co ×2 at 0.5005 0.3093 0.6908; neighbours 6 O at 2.06–2.23 Å
As ×2 at 0.0221 0.7062 0.7070; neighbours 4 O at 1.66–1.69 Å
As ×2 at 0.5426 0.1982 0.1969; neighbours 4 O at 1.67–1.73 Å
O ×2 at 0.2677 0.2149 0.2081; neighbours 2 As at 1.69–1.73 Å
O ×2 at 0.5104 0.3675 0.3677; neighbours 1 As at 1.67 Å, 2 Co at 2.10 Å
O ×2 at 0.0618 0.8574 0.8569; neighbours 1 As at 1.68 Å, 2 Co at 2.11 Å
O ×2 at 0.1229 0.4468 0.7722; neighbours 1 As at 1.66 Å, 2 Co at 2.06–2.22 Å
O ×2 at 0.6354 0.9377 0.2709; neighbours 1 As at 1.68 Å, 2 Co at 2.06–2.13 Å
O ×2 at 0.1205 0.7720 0.4475; neighbours 1 As at 1.66 Å, 2 Co at 2.06–2.23 Å
O ×2 at 0.6381 0.2718 0.9366; neighbours 1 As at 1.68 Å, 2 Co at 2.06–2.13 Å
Volume 128.4 Å³ per formula unit, formation energy -1.458 eV/atom

---

Co3As4O16
Space group P2_1/c (No. 14), 46 atoms in the conventional cell
Cell: a = 8.411 Å, b = 4.609 Å, c = 15.471 Å, β = 111.58 °
Co ×4 at 0.7731 0.4600 0.1423; neighbours 5 O at 1.77–1.94 Å
Co ×2 at 0.5000 0.0000 0.0000; neighbours 6 O at 1.87–1.92 Å
As ×4 at 0.9599 0.0210 0.8566; neighbours 4 O at 1.68–1.77 Å
As ×4 at 0.6146 0.4340 0.9156; neighbours 4 O at 1.61–1.79 Å
O ×4 at 0.2146 0.4413 0.7430; neighbours 1 As at 1.73 Å, 1 Co at 1.80 Å
O ×4 at 0.3079 0.7558 0.4754; neighbours 1 As at 1.77 Å, 2 Co at 1.92–1.94 Å
O ×4 at 0.7110 0.3467 0.8467; neighbours 1 As at 1.61 Å
O ×4 at 0.8948 0.3559 0.6870; neighbours 1 Co at 1.77 Å, 1 As at 1.77 Å
O ×4 at 0.5733 0.7112 0.4186; neighbours 1 As at 1.68 Å, 1 Co at 1.87 Å
O ×4 at 0.9387 0.6514 0.4473; neighbours 1 As at 1.68 Å
O ×4 at 0.4133 0.2685 0.8988; neighbours 1 As at 1.79 Å, 2 Co at 1.92 Å
O ×4 at 0.9471 0.6518 0.1171; neighbours 1 As at 1.68 Å, 1 Co at 1.87 Å
Volume 278.9 Å³ per formula unit, formation energy -0.930 eV/atom

---

Co7As2O12
Space group Imma (No. 74), 84 atoms in the conventional cell
Cell: a = 5.819 Å, b = 18.017 Å, c = 8.440 Å
Co ×8 at 0.5000 0.5715 0.1282; neighbours 4 O at 1.95–2.02 Å
Co ×8 at 0.2500 0.5890 0.7500; neighbours 6 O at 2.07–2.17 Å
Co ×8 at 0.0000 0.6644 0.0216; neighbours 6 O at 2.03–2.16 Å
Co ×4 at 0.7500 0.7500 0.7500; neighbours 6 O at 2.07–2.18 Å
As ×4 at 0.0000 0.7500 0.3790; neighbours 4 O at 1.69 Å
As ×4 at 0.5000 0.0000 0.5000; neighbours 6 O at 1.84 Å
O ×16 at 0.7819 0.5737 0.0041; neighbours 1 As at 1.84 Å, 3 Co at 1.95–2.17 Å
O ×8 at 0.7405 0.7500 0.0082; neighbours 1 As at 1.69 Å, 3 Co at 2.16–2.18 Å
O ×8 at 0.0000 0.9913 0.7834; neighbours 1 As at 1.84 Å, 3 Co at 1.95–2.07 Å
O ×8 at 0.5000 0.8306 0.7189; neighbours 5 Co at 2.03–2.07 Å
O ×8 at 0.0000 0.6726 0.2667; neighbours 1 As at 1.69 Å, 2 Co at 2.02–2.07 Å
Volume 221.2 Å³ per formula unit, formation energy -1.410 eV/atom

---

Co3As2O8
Space group P2_1/c (No. 14), 52 atoms in the conventional cell
Cell: a = 6.443 Å, b = 8.471 Å, c = 11.133 Å, β = 90.76 °
Co ×4 at 0.7411 0.8324 0.6400; neighbours 5 O at 1.94–2.09 Å
Co ×4 at 0.1111 0.9438 0.8751; neighbours 6 O at 1.99–2.31 Å
Co ×4 at 0.3891 0.6678 0.9453; neighbours 6 O at 2.01–2.29 Å
As ×4 at 0.8899 0.9156 0.3656; neighbours 4 O at 1.67–1.71 Å
As ×4 at 0.3965 0.9546 0.1440; neighbours 4 O at 1.68 Å
O ×4 at 0.3616 0.5402 0.7935; neighbours 1 As at 1.68 Å, 2 Co at 2.01 Å
O ×4 at 0.9716 0.4040 0.8255; neighbours 1 As at 1.68 Å, 2 Co at 1.98–2.31 Å
O ×4 at 0.1737 0.4987 0.5707; neighbours 1 As at 1.69 Å, 2 Co at 1.99–2.26 Å
O ×4 at 0.7948 0.6413 0.7317; neighbours 1 As at 1.67 Å, 2 Co at 1.94–2.14 Å
O ×4 at 0.5747 0.4037 0.6170; neighbours 1 As at 1.69 Å, 2 Co at 2.05–2.13 Å
O ×4 at 0.0700 0.7904 0.4218; neighbours 1 As at 1.69 Å, 2 Co at 2.07–2.10 Å
O ×4 at 0.4628 0.7687 0.1040; neighbours 1 As at 1.69 Å, 2 Co at 2.01 Å
O ×4 at 0.6976 0.9316 0.4693; neighbours 1 As at 1.71 Å, 3 Co at 2.09–2.29 Å
Volume 151.9 Å³ per formula unit, formation energy -1.455 eV/atom

---

CoSmAsO
Space group P4/nmm (No. 129), 8 atoms in the conventional cell, origin choice 2
Cell: a = 3.939 Å, c = 8.125 Å
Sm ×2 at 0.7500 0.7500 0.8578; neighbours 4 O at 2.28 Å, 4 As at 3.24 Å, 4 Co at 3.51 Å
Co ×2 at 0.7500 0.2500 0.5000; neighbours 4 As at 2.33 Å, 4 Co at 2.79 Å, 4 Sm at 3.51 Å
As ×2 at 0.7500 0.7500 0.3466; neighbours 4 Co at 2.33 Å, 4 Sm at 3.24 Å
O ×2 at 0.7500 0.2500 0.0000; neighbours 4 Sm at 2.28 Å
Volume 63.0 Å³ per formula unit, formation energy -2.012 eV/atom